Crystal structures (calculated, ±0.05 eV/atom)

LaCo9Si4
Space group I4/mcm (No. 140), 56 atoms in the conventional cell
Cell: a = 7.750 Å, c = 11.531 Å
La ×4; neighbours 16 Co at 3.15–3.32 Å, 8 Si at 3.24 Å
Co ×16; neighbours 7 Co at 2.32–3.28 Å, 4 Si at 2.48–2.53 Å, 2 La at 3.32 Å
Co ×16; neighbours 4 Si at 2.32–2.42 Å, 7 Co at 2.51–3.12 Å, 2 La at 3.15 Å
Co ×4; neighbours 4 Si at 2.32 Å, 8 Co at 2.39–2.51 Å
Si ×16; neighbours 9 Co at 2.32–2.53 Å, 2 La at 3.24 Å
Volume 173.1 Å³ per formula unit, formation energy -0.439 eV/atom
Same arrangement of atoms: NdCo9Si4, CeCo9Si4, SmCo9Si4, PrCo9Si4

---

La2Co2Si
Space group Cmmm (No. 65), 10 atoms in the conventional cell
Cell: a = 3.913 Å, b = 12.808 Å, c = 4.142 Å
La ×4; neighbours 6 Co at 2.99–3.08 Å, 9 La at 3.20–5.06 Å, 4 Si at 3.27 Å
Co ×4; neighbours 2 Co at 2.39 Å, 1 Si at 2.52 Å, 6 La at 2.99–3.08 Å
Si ×2; neighbours 2 Co at 2.52 Å, 8 La at 3.27 Å
Volume 103.8 Å³ per formula unit, formation energy -0.239 eV/atom

---

LaCoSi
Space group P4/nmm (No. 129), 6 atoms in the conventional cell
Cell: a = 4.026 Å, c = 7.378 Å
La ×2; neighbours 6 Si at 3.05–3.87 Å, 4 Co at 3.06 Å, 8 La at 3.97–4.03 Å
Co ×2; neighbours 4 Si at 2.35 Å, 4 Co at 2.85 Å, 4 La at 3.06 Å
Si ×2; neighbours 4 Co at 2.35 Å, 6 La at 3.05–3.87 Å
Volume 59.8 Å³ per formula unit, formation energy -0.670 eV/atom